Crystal structure (computed, ±0.05 eV per atom)

### Pr3Cu3Sb4
Space group I-43d (No. 220), 40 atoms in the conventional cell
Cell: a = 9.665 Å
Pr ×12; neighbours 4 Cu at 2.96 Å, 8 Sb at 3.31–3.39 Å, 8 Pr at 4.52 Å
Cu ×12; neighbours 4 Sb at 2.69 Å, 4 Pr at 2.96 Å
Sb ×16; neighbours 3 Cu at 2.69 Å, 6 Pr at 3.31–3.39 Å
Volume 225.7 Å³ per formula unit, formation energy -9.62 eV per formula unit